Crystal structures of KBiF4 (calculated, from a machine-learned potential, ±7 meV/atom)

1) C2, 99.0 Å³ per formula unit, relative energy 0 meV/atom
   K: 7 F at 2.66–2.77 Å
   Bi: 8 F at 2.12–2.80 Å
   F: 6 K at 2.74–2.77 Å
   F: 3 Bi at 2.22–2.80 Å
   F: 1 Bi at 2.13 Å, 3 K at 2.69 Å
   F: 3 Bi at 2.12–2.73 Å, 1 K at 2.66 Å
   F: 2 Bi at 2.33 Å

2) Fd-3m, 97.9 Å³ per formula unit, relative energy 11 meV/atom
   K: 8 F at 2.51–2.74 Å
   Bi: 8 F at 2.33–2.51 Å
   F: 4 K at 2.51 Å
   F: 2 Bi at 2.33 Å, 2 K at 2.74 Å
   F: 4 Bi at 2.51 Å

---

Crystal structures of KBiO3 (±0.8 kcal/mol)

A) Pn-3, 81.9 Å³ per formula unit, relative energy 0.0 kcal/mol; a = 9.941 Å
   K: 6 to 9 O at 2.68–3.45 Å
   Bi: 6 O at 2.07–2.11 Å
   O: 2 Bi at 2.07–2.11 Å, 2 to 3 K at 2.68–3.45 Å

B) Pm-3m, 71.2 Å³ per formula unit, relative energy 9.4 kcal/mol; a = 4.145 Å
   K: 12 O at 2.93 Å
   Bi: 6 O at 2.07 Å
   O: 2 Bi at 2.07 Å, 4 K at 2.93 Å

C) P1, 82.0 Å³ per formula unit, relative energy 3.0 kcal/mol; a = 8.588 Å, b = 8.720 Å, c = 21.430 Å, α = 97.0 °, β = 96.1 °, γ = 110.1 °
   K: 6 to 9 O at 2.50–3.54 Å
   Bi: 6 O at 2.03–2.16 Å
   O: 2 Bi at 2.03–2.16 Å, 1 to 4 K at 2.50–3.54 Å

D) C2/m, 82.3 Å³ per formula unit, relative energy 1.2 kcal/mol; a = 13.806 Å, b = 10.025 Å, c = 9.904 Å, β = 133.9 °
   K: 6 to 8 O at 2.62–3.41 Å
   Bi: 6 O at 2.06–2.12 Å
   O: 2 Bi at 2.06–2.12 Å, 2 to 4 K at 2.62–3.41 Å

---

Crystal structures of KBiS2 (±7 meV/atom)

a) R-3m, 106.1 Å³ per formula unit, energy above the lowest 0 meV/atom
   K: 6 S at 3.15 Å
   Bi: 6 S at 2.84 Å
   S: 3 Bi at 2.84 Å, 3 K at 3.15 Å

b) Pm, 116.0 Å³ per formula unit, energy above the lowest 73 meV/atom
   K: 6 S at 3.06–3.20 Å
   Bi: 3 S at 2.43–2.69 Å
   S: 2 Bi at 2.69 Å, 2 K at 3.16–3.20 Å
   S: 1 Bi at 2.43 Å, 4 K at 3.06 Å